## Crystal structure (calculated, ±0.05 eV/atom)

CH5ClN2O4S
Space group P-1 (No. 2), 28 atoms in the conventional cell
Cell: a = 5.834 Å, b = 6.779 Å, c = 8.388 Å, α = 99.23 °, β = 106.62 °, γ = 90.99 °
H ×2 at 0.1725 0.2606 0.8796
H ×2 at 0.5715 0.4560 0.8806
H ×2 at 0.3872 0.1584 0.0081
H ×2 at 0.5473 0.8905 0.6872
H ×2 at 0.7558 0.5287 0.6440
C ×2 at 0.5739 0.1705 0.7642
S ×2 at 0.7652 0.2146 0.6542
N ×2 at 0.4979 0.3131 0.8583
N ×2 at 0.3448 0.2833 0.9563
Cl ×2 at 0.0393 0.7662 0.7149
O ×2 at 0.0663 0.8356 0.8911
O ×2 at 0.4894 0.9873 0.7637
O ×2 at 0.7547 0.6752 0.6370
O ×2 at 0.1764 0.5952 0.6887
Volume 156.5 Å³ per formula unit, formation energy −0.226 eV/atom

## Crystal structures

### C2H7ClN4O4S
Space group P-1 (No. 2), 38 atoms in the conventional cell
Cell: a = 5.708 Å, b = 8.442 Å, c = 9.052 Å, α = 109.18 °, β = 92.81 °, γ = 105.63 °
H ×2 at 0.9665 0.5385 0.3194; neighbours 1 N at 1.02 Å
H ×2 at 0.1560 0.3587 0.2100; neighbours 1 N at 1.01 Å
H ×2 at 0.3820 0.4053 0.0948; neighbours 1 N at 1.02 Å
H ×2 at 0.6785 0.8509 0.4208; neighbours 1 N at 1.01 Å
H ×2 at 0.6933 0.6484 0.4198; neighbours 1 N at 1.01 Å
H ×2 at 0.9327 0.9909 0.2749; neighbours 1 N at 1.01 Å
H ×2 at 0.1512 0.8952 0.1847; neighbours 1 N at 1.02 Å
C ×2 at 0.2105 0.5907 0.1709; neighbours 2 N at 1.32–1.38 Å, 1 S at 1.68 Å
C ×2 at 0.9375 0.7627 0.3016; neighbours 3 N at 1.31–1.36 Å
S ×2 at 0.3584 0.7195 0.0763; neighbours 1 C at 1.68 Å
N ×2 at 0.0310 0.6242 0.2634; neighbours 1 H at 1.02 Å, 2 C at 1.36–1.38 Å
N ×2 at 0.2585 0.4439 0.1642; neighbours 2 H at 1.01 Å, 1 C at 1.32 Å
N ×2 at 0.7683 0.7592 0.3970; neighbours 2 H at 1.01 Å, 1 C at 1.33 Å
N ×2 at 0.0118 0.8933 0.2506; neighbours 2 H at 1.01 Å, 1 C at 1.31 Å
Cl ×2 at 0.6566 0.2248 0.3352; neighbours 4 O at 1.43–1.45 Å
O ×2 at 0.7185 0.4092 0.4348; neighbours 1 Cl at 1.45 Å
O ×2 at 0.8597 0.1994 0.2504; neighbours 1 Cl at 1.45 Å
O ×2 at 0.4373 0.1773 0.2271; neighbours 1 Cl at 1.43 Å
O ×2 at 0.6236 0.1193 0.4337; neighbours 1 Cl at 1.44 Å
Volume 196.1 Å³ per formula unit, formation energy -0.212 eV/atom

### C2H7ClN4O3S2
Space group P2_12_12_1 (No. 19), 76 atoms in the conventional cell
Cell: a = 5.120 Å, b = 10.007 Å, c = 16.351 Å
H ×4 at 0.2687 0.0252 0.2002; neighbours 1 N at 1.02 Å
H ×4 at 0.4602 0.1589 0.2359; neighbours 1 N at 1.02 Å
H ×4 at 0.8862 0.0882 0.1093; neighbours 1 N at 1.03 Å
H ×4 at 0.1996 0.6861 0.0913; neighbours 1 N at 1.02 Å
H ×4 at 0.2272 0.6267 0.9890; neighbours 1 N at 1.02 Å
H ×4 at 0.1211 0.6110 0.8540; neighbours 1 O at 0.97 Å
H ×4 at 0.4214 0.6285 0.8559; neighbours 1 O at 0.97 Å
C ×4 at 0.1824 0.2104 0.1556; neighbours 2 N at 1.31–1.33 Å, 1 S at 1.73 Å
C ×4 at 0.9812 0.3935 0.0864; neighbours 1 N at 1.29 Å, 2 S at 1.74–1.78 Å
S ×4 at 0.2568 0.3783 0.1477; neighbours 2 C at 1.73 Å
S ×4 at 0.8684 0.5520 0.0518; neighbours 2 O at 1.42 Å, 1 N at 1.58 Å, 1 C at 1.78 Å
N ×4 at 0.3187 0.1237 0.1977; neighbours 2 H at 1.02 Å, 1 C at 1.31 Å
N ×4 at 0.9700 0.1820 0.1115; neighbours 1 H at 1.03 Å, 1 C at 1.33 Å, 1 N at 1.35 Å
N ×4 at 0.8532 0.2851 0.0722; neighbours 1 C at 1.29 Å, 1 N at 1.35 Å
N ×4 at 0.1203 0.6414 0.0410; neighbours 2 H at 1.02 Å, 1 S at 1.58 Å
Cl ×4 at 0.7725 0.6958 0.7894
O ×4 at 0.7169 0.6042 0.1178; neighbours 1 S at 1.43 Å
O ×4 at 0.7535 0.5279 0.9739; neighbours 1 S at 1.42 Å
O ×4 at 0.2794 0.5766 0.8795; neighbours 2 H at 0.97 Å
Volume 209.4 Å³ per formula unit, formation energy -0.419 eV/atom

### C3H6Cl3NO5S3
Space group P2_1/c (No. 14), 84 atoms in the conventional cell
Cell: a = 9.012 Å, b = 13.730 Å, c = 9.901 Å, β = 114.81 °
H ×4 at 0.3394 0.4111 0.0454; neighbours 1 C at 1.09 Å
H ×4 at 0.3112 0.4502 0.8645; neighbours 1 C at 1.09 Å
H ×4 at 0.1360 0.4165 0.8988; neighbours 1 C at 1.09 Å
H ×4 at 0.4174 0.8064 0.7851; neighbours 1 C at 1.09 Å
H ×4 at 0.4203 0.7566 0.9543; neighbours 1 C at 1.09 Å
H ×4 at 0.2466 0.8258 0.8292; neighbours 1 C at 1.09 Å
C ×4 at 0.8163 0.5989 0.6218; neighbours 3 Cl at 1.74–1.78 Å, 1 S at 1.93 Å
C ×4 at 0.2576 0.4483 0.9444; neighbours 3 H at 1.09 Å, 1 S at 1.75 Å
C ×4 at 0.3448 0.7763 0.8395; neighbours 3 H at 1.09 Å, 1 S at 1.75 Å
S ×4 at 0.9514 0.6715 0.7981; neighbours 1 O at 1.46 Å, 1 N at 1.73 Å, 1 C at 1.93 Å
S ×4 at 0.2436 0.5675 0.9997; neighbours 2 O at 1.42 Å, 1 N at 1.72 Å, 1 C at 1.75 Å
S ×4 at 0.2555 0.6700 0.7424; neighbours 2 O at 1.42 Å, 1 N at 1.71 Å, 1 C at 1.75 Å
N ×4 at 0.1446 0.6281 0.8339; neighbours 3 S at 1.71–1.73 Å
Cl ×4 at 0.6344 0.5892 0.6493; neighbours 1 C at 1.78 Å
Cl ×4 at 0.7775 0.6643 0.4595; neighbours 1 C at 1.74 Å
Cl ×4 at 0.8977 0.4844 0.6183; neighbours 1 C at 1.74 Å
O ×4 at 0.1355 0.5719 0.0709; neighbours 1 S at 1.42 Å
O ×4 at 0.4026 0.6098 0.0705; neighbours 1 S at 1.43 Å
O ×4 at 0.1404 0.6932 0.5957; neighbours 1 S at 1.42 Å
O ×4 at 0.3781 0.5980 0.7647; neighbours 1 S at 1.43 Å
O ×4 at 0.9401 0.7717 0.7468; neighbours 1 S at 1.46 Å
Volume 278.0 Å³ per formula unit, formation energy -0.467 eV/atom

### C2H8ClNOSi
Space group P-1 (No. 2), 28 atoms in the conventional cell
Cell: a = 5.654 Å, b = 6.418 Å, c = 8.614 Å, α = 100.64 °, β = 102.87 °, γ = 95.21 °
Si ×2 at 0.9401 0.2993 0.6797; neighbours 2 H at 1.46 Å, 1 O at 1.67 Å, 1 N at 2.00 Å, 1 Cl at 2.11 Å
H ×2 at 0.4753 0.8978 0.7442; neighbours 1 C at 1.09 Å
H ×2 at 0.8445 0.5003 0.7229; neighbours 1 Si at 1.46 Å
H ×2 at 0.7498 0.8426 0.8690; neighbours 1 C at 1.09 Å
H ×2 at 0.8208 0.1554 0.5232; neighbours 1 Si at 1.47 Å
H ×2 at 0.5059 0.2329 0.9410; neighbours 1 C at 1.09 Å
H ×2 at 0.2112 0.8136 0.9375; neighbours 1 C at 1.09 Å
H ×2 at 0.2296 0.5754 0.0170; neighbours 1 C at 1.09 Å
H ×2 at 0.2725 0.1534 0.3408; neighbours 1 C at 1.09 Å
C ×2 at 0.3256 0.0819 0.2313; neighbours 3 H at 1.09 Å, 1 N at 1.45 Å
C ×2 at 0.7042 0.2545 0.9599; neighbours 3 H at 1.09 Å, 1 N at 1.46 Å
N ×2 at 0.2396 0.8533 0.1890; neighbours 2 C at 1.45 Å, 1 O at 1.48 Å, 1 Si at 2.00 Å
Cl ×2 at 0.2820 0.4105 0.6421; neighbours 1 Si at 2.11 Å
O ×2 at 0.0302 0.1779 0.8345; neighbours 1 N at 1.48 Å, 1 Si at 1.67 Å
Volume 148.3 Å³ per formula unit, formation energy -0.340 eV/atom

### Ta2H36C12N6Cl2O
Space group P2_1/c (No. 14), 236 atoms in the conventional cell
Cell: a = 11.388 Å, b = 12.379 Å, c = 16.152 Å, β = 112.34 °
Ta ×4 at 0.5810 0.2956 0.1868; neighbours 1 O at 1.94 Å, 3 N at 1.95–2.00 Å, 2 Cl at 2.69 Å
Ta ×4 at 0.8702 0.2437 0.1891; neighbours 1 O at 1.94 Å, 3 N at 1.95–2.00 Å, 2 Cl at 2.70–2.72 Å
H ×4 at 0.7735 0.0069 0.0291; neighbours 1 C at 1.10 Å
H ×4 at 0.7436 0.0283 0.1281; neighbours 1 C at 1.09 Å
H ×4 at 0.8798 0.9548 0.1326; neighbours 1 C at 1.10 Å
H ×4 at 0.0485 0.0519 0.0991; neighbours 1 C at 1.10 Å
H ×4 at 0.0294 0.1929 0.0769; neighbours 1 C at 1.09 Å
H ×4 at 0.9275 0.0993 0.9994; neighbours 1 C at 1.10 Å
H ×4 at 0.2177 0.2083 0.3441; neighbours 1 C at 1.10 Å
H ×4 at 0.1301 0.1611 0.2344; neighbours 1 C at 1.09 Å
H ×4 at 0.1371 0.0827 0.3272; neighbours 1 C at 1.10 Å
H ×4 at 0.0513 0.1561 0.4309; neighbours 1 C at 1.10 Å
H ×4 at 0.9463 0.2682 0.3999; neighbours 1 C at 1.08 Å
H ×4 at 0.1120 0.2880 0.4327; neighbours 1 C at 1.10 Å
H ×4 at 0.8787 0.4812 0.0506; neighbours 1 C at 1.09 Å
H ×4 at 0.7801 0.3651 0.0237; neighbours 1 C at 1.09 Å
H ×4 at 0.9212 0.3678 0.0015; neighbours 1 C at 1.09 Å
H ×4 at 0.1261 0.3865 0.1318; neighbours 1 C at 1.10 Å
H ×4 at 0.1281 0.3663 0.2414; neighbours 1 C at 1.09 Å
H ×4 at 0.0654 0.4870 0.1822; neighbours 1 C at 1.09 Å
H ×4 at 0.3011 0.4821 0.0998; neighbours 1 C at 1.10 Å
H ×4 at 0.3044 0.3462 0.0648; neighbours 1 C at 1.09 Å
H ×4 at 0.3284 0.4547 0.0011; neighbours 1 C at 1.10 Å
H ×4 at 0.5117 0.5610 0.0557; neighbours 1 C at 1.10 Å
H ×4 at 0.6394 0.5281 0.1575; neighbours 1 C at 1.09 Å
H ×4 at 0.4973 0.5852 0.1594; neighbours 1 C at 1.10 Å
H ×4 at 0.3921 0.3123 0.3358; neighbours 1 C at 1.10 Å
H ×4 at 0.3685 0.3741 0.2320; neighbours 1 C at 1.09 Å
H ×4 at 0.4577 0.4413 0.3326; neighbours 1 C at 1.10 Å
H ×4 at 0.6569 0.3697 0.4301; neighbours 1 C at 1.10 Å
H ×4 at 0.7284 0.2600 0.3965; neighbours 1 C at 1.08 Å
H ×4 at 0.5976 0.2376 0.4281; neighbours 1 C at 1.10 Å
H ×4 at 0.2582 0.1576 0.1033; neighbours 1 C at 1.10 Å
H ×4 at 0.3608 0.1742 0.2172; neighbours 1 C at 1.09 Å
H ×4 at 0.3660 0.0540 0.1593; neighbours 1 C at 1.10 Å
H ×4 at 0.4437 0.0614 0.0386; neighbours 1 C at 1.10 Å
H ×4 at 0.5111 0.1827 0.0179; neighbours 1 C at 1.09 Å
H ×4 at 0.3440 0.1716 0.9865; neighbours 1 C at 1.10 Å
C ×4 at 0.8175 0.0230 0.1010; neighbours 3 H at 1.09 Å, 1 N at 1.46 Å
C ×4 at 0.9791 0.1167 0.0707; neighbours 3 H at 1.09 Å, 1 N at 1.46 Å
C ×4 at 0.1311 0.1656 0.3019; neighbours 3 H at 1.09 Å, 1 N at 1.46 Å
C ×4 at 0.0321 0.2344 0.3964; neighbours 3 H at 1.08 Å, 1 N at 1.45 Å
C ×4 at 0.8780 0.3929 0.0484; neighbours 3 H at 1.09 Å, 1 N at 1.46 Å
C ×4 at 0.0739 0.3997 0.1757; neighbours 3 H at 1.09 Å, 1 N at 1.45 Å
C ×4 at 0.3470 0.4258 0.0690; neighbours 3 H at 1.09 Å, 1 N at 1.45 Å
C ×4 at 0.5366 0.5296 0.1237; neighbours 3 H at 1.09 Å, 1 N at 1.46 Å
C ×4 at 0.4371 0.3620 0.2999; neighbours 3 H at 1.09 Å, 1 N at 1.46 Å
C ×4 at 0.6386 0.2929 0.3934; neighbours 3 H at 1.08 Å, 1 N at 1.45 Å
C ×4 at 0.3538 0.1418 0.1530; neighbours 3 H at 1.09 Å, 1 N at 1.45 Å
C ×4 at 0.4368 0.1497 0.0371; neighbours 3 H at 1.09 Å, 1 N at 1.46 Å
N ×4 at 0.4830 0.4216 0.1207; neighbours 2 C at 1.45 Å, 1 Ta at 1.98 Å
N ×4 at 0.5526 0.3094 0.3013; neighbours 2 C at 1.45 Å, 1 Ta at 2.00 Å
N ×4 at 0.4486 0.1906 0.1247; neighbours 2 C at 1.45 Å, 1 Ta at 1.95 Å
N ×4 at 0.9492 0.3500 0.1377; neighbours 2 C at 1.45 Å, 1 Ta at 1.95 Å
N ×4 at 0.0193 0.2214 0.3043; neighbours 2 C at 1.45 Å, 1 Ta at 2.00 Å
N ×4 at 0.8908 0.1228 0.1162; neighbours 2 C at 1.46 Å, 1 Ta at 1.97 Å
Cl ×4 at 0.7992 0.4002 0.2793; neighbours 2 Ta at 2.69–2.72 Å
Cl ×4 at 0.7414 0.1337 0.2717; neighbours 2 Ta at 2.70 Å
O ×4 at 0.6919 0.2733 0.1221; neighbours 2 Ta at 1.94 Å
Volume 526.5 Å³ per formula unit, formation energy -0.290 eV/atom

### ZnH8C2N4Cl2O2
Space group P-1 (No. 2), 38 atoms in the conventional cell
Cell: a = 6.158 Å, b = 6.722 Å, c = 11.396 Å, α = 88.71 °, β = 77.27 °, γ = 67.49 °
Zn ×2 at 0.5200 0.6613 0.2545; neighbours 2 O at 1.95–1.99 Å, 2 Cl at 2.23–2.24 Å
H ×2 at 0.7553 0.9818 0.4158; neighbours 1 N at 1.01 Å
H ×2 at 0.7313 0.2481 0.4302; neighbours 1 N at 1.01 Å
H ×2 at 0.0743 0.3211 0.3591; neighbours 1 N at 1.01 Å
H ×2 at 0.3379 0.1225 0.2781; neighbours 1 N at 1.01 Å
H ×2 at 0.1728 0.6504 0.0491; neighbours 1 N at 1.01 Å
H ×2 at 0.0018 0.3250 0.8070; neighbours 1 N at 1.01 Å
H ×2 at 0.6837 0.9539 0.9246; neighbours 1 N at 1.01 Å
H ×2 at 0.9994 0.8294 0.9007; neighbours 1 N at 1.01 Å
C ×2 at 0.0628 0.0234 0.3455; neighbours 1 O at 1.27 Å, 2 N at 1.33 Å
C ×2 at 0.1900 0.1933 0.9334; neighbours 1 O at 1.27 Å, 2 N at 1.33 Å
N ×2 at 0.8306 0.0922 0.4016; neighbours 2 H at 1.01 Å, 1 C at 1.33 Å
N ×2 at 0.1664 0.1249 0.0439; neighbours 2 H at 1.01 Å, 1 C at 1.33 Å
N ×2 at 0.8288 0.8361 0.6683; neighbours 2 H at 1.01 Å, 1 C at 1.34 Å
N ×2 at 0.9919 0.3179 0.8965; neighbours 2 H at 1.01 Å, 1 C at 1.34 Å
Cl ×2 at 0.5695 0.3590 0.1562; neighbours 1 Zn at 2.23 Å
Cl ×2 at 0.2958 0.3615 0.5934; neighbours 1 Zn at 2.24 Å
O ×2 at 0.1737 0.8272 0.3068; neighbours 1 C at 1.27 Å, 1 Zn at 1.95 Å
O ×2 at 0.3995 0.1423 0.8646; neighbours 1 C at 1.27 Å, 1 Zn at 1.99 Å
Volume 212.0 Å³ per formula unit, formation energy -0.690 eV/atom